Relaxed crystal structures (calculated, ±0.05 eV/atom)

### BP2N2Cl7
Space group P2_1/c (No. 14), 48 atoms in the conventional cell
Cell: a = 9.391 Å, b = 8.172 Å, c = 15.126 Å, β = 108.65 °
B ×4; neighbours 2 N at 1.54 Å, 2 Cl at 1.85 Å
P ×4; neighbours 2 N at 1.56–1.58 Å, 2 Cl at 1.98–2.01 Å
P ×4; neighbours 1 N at 1.54 Å, 3 Cl at 1.96 Å
N ×4; neighbours 2 B at 1.54 Å, 1 P at 1.56 Å
N ×4; neighbours 2 P at 1.54–1.58 Å
Cl ×4; neighbours 1 P at 2.01 Å
Cl ×4; neighbours 1 P at 1.97 Å
Cl ×4; neighbours 1 B at 1.85 Å
Cl ×4; neighbours 1 P at 1.96 Å
Cl ×4; neighbours 1 P at 1.98 Å
Cl ×4; neighbours 1 P at 1.97 Å
Cl ×4; neighbours 1 B at 1.86 Å
Volume 275.0 Å³ per formula unit, formation energy -0.843 eV/atom

---

### Ta2MoFe
Space group Fm-3m (No. 225), 16 atoms in the conventional cell
Cell: a = 6.263 Å
Ta ×8; neighbours 4 Mo at 2.71 Å, 4 Fe at 2.71 Å, 6 Ta at 3.13 Å
Fe ×4; neighbours 8 Ta at 2.71 Å, 6 Mo at 3.13 Å
Mo ×4; neighbours 8 Ta at 2.71 Å, 6 Fe at 3.13 Å
Volume 61.4 Å³ per formula unit, formation energy -0.168 eV/atom
Same arrangement of atoms: MgPdAu2, TiRu2Ge, NaPd2Sn, LiScRh2

---

### Pr2CuIn3
Space group P3m1 (No. 156), 6 atoms in the conventional cell
Cell: a = 4.733 Å, c = 7.634 Å
Pr ×1; neighbours 3 Cu at 3.09 Å, 9 In at 3.19–3.65 Å, 8 Pr at 3.55–4.73 Å
Pr ×1; neighbours 9 In at 3.20–3.67 Å, 3 Cu at 3.46 Å, 8 Pr at 3.55–4.73 Å
In ×1; neighbours 3 Cu at 2.77 Å, 6 Pr at 3.20–3.32 Å, 1 In at 3.33 Å
In ×1; neighbours 4 In at 2.84–3.33 Å, 6 Pr at 3.20–3.65 Å
In ×1; neighbours 3 In at 2.84 Å, 1 Cu at 3.08 Å, 6 Pr at 3.19–3.67 Å
Cu ×1; neighbours 4 In at 2.77–3.08 Å, 6 Pr at 3.09–3.46 Å
Volume 148.1 Å³ per formula unit, formation energy -0.579 eV/atom
Same arrangement of atoms: Tm2CuGa3, Nd2CuIn3, Er2CuIn3

Mixtures of solids and their lowest-energy products at 0 K

BCl3 + ZnCl2: no products of lower energy found

Dy2O3 + U: no products of lower energy found

6 TiO2 + 5 Hf → 5 HfO2 + 2 Ti3O
Formation energies (kJ/mol): TiO2 -948.7; Hf 0.0; HfO2 -1122.2; Ti3O -585.3.
ΔE = 5×(-1122.2) + 2×(-585.3) − 6×(-948.7) − 5×(0.0) ≈ -1089 ± 40 kJ/mol

CaSe + Cr2Se3: no products of lower energy found

Crystal structures of Cr3B7ClO13 (±7 meV/atom)

a) F-43c, 219.8 Å³ per formula unit, relative energy 1 meV/atom; a = 12.069 Å
   Cr: 4 O at 2.05 Å
   B: 4 O at 1.43–1.67 Å
   O: 2 to 4 B at 1.43–1.67 Å, 0 to 1 Cr at 2.05 Å

b) P-42_1c, 222.1 Å³ per formula unit, relative energy 0 meV/atom; a = 12.103 Å, c = 12.130 Å
   Cr: 4 O at 2.01–2.08 Å, 0 to 2 Cl at 2.63–3.00 Å
   B: 3 to 4 O at 1.37–1.56 Å
   Cl: 1 to 5 Cr at 2.63–3.00 Å
   O: 2 to 3 B at 1.37–1.56 Å, 0 to 1 Cr at 2.01–2.08 Å

Mixtures of solids and their lowest-energy products at 0 K

BCl3 + SrCl2: no products of lower energy found
SnBr2 + ZrBr4: no products of lower energy found
NdI3 + CoI2: no products of lower energy found

Crystal structures of Mg3B7ClO13 (±16 kJ/mol)

A) F-43c, 215.8 Å³ per formula unit, energy above the lowest 19.1 kJ/mol
   Mg: 4 O at 2.02 Å, 2 Cl at 3.00 Å
   B: 4 O at 1.43–1.66 Å
   Cl: 6 Mg at 3.00 Å
   O: 2 to 4 B at 1.43–1.66 Å, 0 to 1 Mg at 2.02 Å

B) Pca2_1, 218.3 Å³ per formula unit, energy above the lowest 0.0 kJ/mol
   Mg: 4 O at 2.00–2.06 Å, 1 Cl at 2.58 Å
   B: 3 to 4 O at 1.37–1.55 Å
   Cl: 3 Mg at 2.58 Å
   O: 2 to 3 B at 1.37–1.55 Å, 0 to 1 Mg at 2.00–2.06 Å

Mixtures of solids and their lowest-energy products at 0 K

2 BCl3 + 5 Mo → 2 MoB + 3 MoCl2
Formation energies (eV): BCl3 -4.609; Mo 0.000; MoB -0.986; MoCl2 -3.214.
ΔE = 2×(-0.986) + 3×(-3.214) − 2×(-4.609) − 5×(0.000) ≈ -2.40 ± 0.3 eV

TiO2 + Pb: no products of lower energy found

6 Nd2O3 + 5 IrO2 → Ir + 4 Nd3IrO7
Formation energies (eV): Nd2O3 -18.724; IrO2 -2.588; Ir 0.000; Nd3IrO7 -31.771.
ΔE = 1×(0.000) + 4×(-31.771) − 6×(-18.724) − 5×(-2.588) ≈ -1.80 ± 0.8 eV

RhI3 + 3 Li → Rh + 3 LiI
Formation energies (eV): RhI3 -1.33; Li 0.00; Rh 0.00; LiI -2.82.
ΔE = 1×(0.00) + 3×(-2.82) − 1×(-1.33) − 3×(0.00) = -7.13 ± 0.14 eV

EuF3 + Pb: no products of lower energy found

MgCl2 + Pm → Mg + PmCl2
Formation energies (eV): MgCl2 -6.67; Pm 0.00; Mg 0.00; PmCl2 -7.29.
ΔE = 1×(0.00) + 1×(-7.29) − 1×(-6.67) − 1×(0.00) = -0.62 ± 0.08 eV

OsCl4 + AlCl3: no products of lower energy found

ZnTe + Be: no products of lower energy found

RhBr3 + TlBr3: no products of lower energy found

3 WO2 + 2 Nd2O3 → W + 2 Nd2WO6
Formation energies (eV): WO2 -6.15; Nd2O3 -18.72; W 0.00; Nd2WO6 -29.23.
ΔE = 1×(0.00) + 2×(-29.23) − 3×(-6.15) − 2×(-18.72) = -2.57 ± 0.4 eV

BCl3 + Al → B + AlCl3   -2.76 ± 0.1 eV
GeCl4 + KCl: no products of lower energy found
BaI2 + EuI2: no products of lower energy found

Relaxed crystal structures (±0.05 eV/atom)

MnH10B2P3N2ClO13
Space group P2_1/c (No. 14), 128 atoms in the conventional cell
Cell: a = 8.982 Å, b = 8.412 Å, c = 18.373 Å, β = 116.85 °
Mn ×4 at 0.9686 0.8217 0.8673
B ×4 at 0.6669 0.0459 0.8288
B ×4 at 0.5581 0.6781 0.9385
P ×4 at 0.7846 0.9283 0.9819
P ×4 at 0.2747 0.5382 0.9370
P ×4 at 0.5608 0.7349 0.7913
H ×4 at 0.8386 0.1061 0.7886
H ×4 at 0.1670 0.3905 0.8291
H ×4 at 0.5703 0.0066 0.1198
H ×4 at 0.5985 0.8149 0.1089
H ×4 at 0.7455 0.9463 0.1182
H ×4 at 0.7067 0.9013 0.1990
H ×4 at 0.8023 0.4557 0.9346
H ×4 at 0.9345 0.4654 0.8940
H ×4 at 0.9343 0.3037 0.9482
H ×4 at 0.7715 0.3399 0.8565
N ×4 at 0.6561 0.9173 0.1370
N ×4 at 0.8613 0.3905 0.9082
Cl ×4 at 0.0558 0.8130 0.7519
O ×4 at 0.4180 0.6968 0.7058
O ×4 at 0.7239 0.0646 0.9171
O ×4 at 0.6200 0.8367 0.9674
O ×4 at 0.3179 0.4462 0.0173
O ×4 at 0.4118 0.6616 0.9539
O ×4 at 0.5107 0.6541 0.8523
O ×4 at 0.5434 0.9161 0.7981
O ×4 at 0.9011 0.8178 0.9679
O ×4 at 0.8499 0.0025 0.0650
O ×4 at 0.1075 0.6104 0.9125
O ×4 at 0.7282 0.6846 0.8006
O ×4 at 0.8013 0.0160 0.8089
O ×4 at 0.2789 0.4183 0.8735
Volume 309.6 Å³ per formula unit, formation energy -1.759 eV/atom

H2BNCl2
Space group Pnma (No. 62), 72 atoms in the conventional cell
Cell: a = 10.282 Å, b = 11.959 Å, c = 8.103 Å
B ×4 at 0.0398 0.2500 0.7913
B ×8 at 0.1676 0.1361 0.0328
H ×4 at 0.3260 0.2500 0.0237
H ×4 at 0.2541 0.2500 0.2011
H ×8 at 0.1910 0.1308 0.7739
H ×8 at 0.0558 0.0753 0.8337
N ×4 at 0.2353 0.2500 0.0773
N ×8 at 0.1141 0.1437 0.8521
Cl ×8 at 0.0361 0.1066 0.1791
Cl ×8 at 0.2917 0.0249 0.0348
Cl ×4 at 0.8718 0.2500 0.8680
Cl ×4 at 0.0422 0.2500 0.5634
Volume 83.0 Å³ per formula unit, formation energy -0.948 eV/atom

Na2H4BClO4
Space group P4/nmm (No. 129), 24 atoms in the conventional cell, origin choice 2
Cell: a = 7.199 Å, c = 4.784 Å
Na ×4 at 0.0000 0.0000 0.5000
B ×2 at 0.7500 0.2500 0.0000
H ×8 at 0.2500 0.0196 0.9348
Cl ×2 at 0.2500 0.2500 0.2644
O ×8 at 0.2500 0.9130 0.8124
Volume 123.9 Å³ per formula unit, formation energy -1.793 eV/atom

H4B5PCl
Space group Pbca (No. 61), 176 atoms in the conventional cell
Cell: a = 12.036 Å, b = 13.491 Å, c = 12.982 Å
B ×8 at 0.3116 0.1336 0.5028
B ×8 at 0.6772 0.4260 0.5179
B ×8 at 0.2971 0.0043 0.5150
B ×8 at 0.3334 0.4745 0.5708
B ×8 at 0.0928 0.0847 0.5987
B ×8 at 0.3781 0.0671 0.6086
B ×8 at 0.2121 0.4706 0.6472
B ×8 at 0.1697 0.1514 0.6974
B ×8 at 0.1635 0.0213 0.6987
B ×8 at 0.2933 0.0782 0.7251
P ×8 at 0.1669 0.2094 0.5472
P ×8 at 0.3246 0.2040 0.6470
H ×8 at 0.6589 0.0456 0.5480
H ×8 at 0.1171 0.9022 0.5470
H ×8 at 0.6375 0.4242 0.6013
H ×8 at 0.9953 0.0941 0.5961
H ×8 at 0.4762 0.0639 0.6112
H ×8 at 0.1736 0.3960 0.6790
H ×8 at 0.6673 0.5834 0.6916
H ×8 at 0.6121 0.9839 0.7341
Cl ×8 at 0.8889 0.3066 0.5966
Cl ×8 at 0.6035 0.2286 0.7096
Volume 131.7 Å³ per formula unit, formation energy -0.230 eV/atom

Hg2BCl
Space group Cm (No. 8), 8 atoms in the conventional cell
Cell: a = 10.921 Å, b = 4.311 Å, c = 4.157 Å, β = 109.34 °
Hg ×2 at 0.9127 0.0000 0.8810
Hg ×2 at 0.7614 0.5000 0.2741
B ×2 at 0.7355 0.0000 0.3486
Cl ×2 at 0.5902 0.0000 0.4963
Volume 92.3 Å³ per formula unit, formation energy 0.226 eV/atom

KB6S4Cl6O8
Space group P2_1/c (No. 14), 100 atoms in the conventional cell
Cell: a = 9.353 Å, b = 19.692 Å, c = 10.171 Å, β = 100.29 °
K ×4 at 0.3529 0.3456 0.3576
B ×4 at 0.8621 0.4965 0.8685
B ×4 at 0.8724 0.5616 0.9910
B ×4 at 0.8348 0.4762 0.0325
B ×4 at 0.9403 0.4212 0.9471
B ×4 at 0.0419 0.4730 0.8535
B ×4 at 0.0006 0.5594 0.8811
S ×4 at 0.6270 0.2283 0.6235
S ×4 at 0.0952 0.2213 0.1232
S ×4 at 0.7532 0.4152 0.4519
S ×4 at 0.4412 0.3987 0.7488
Cl ×4 at 0.7161 0.4960 0.7275
Cl ×4 at 0.7379 0.6271 0.9777
Cl ×4 at 0.6626 0.4512 0.0680
Cl ×4 at 0.8816 0.3378 0.8936
Cl ×4 at 0.0827 0.4455 0.6969
Cl ×4 at 0.9995 0.6221 0.7539
O ×4 at 0.5106 0.2546 0.5261
O ×4 at 0.5878 0.1907 0.7325
O ×4 at 0.2128 0.2329 0.2327
O ×4 at 0.1331 0.1965 0.0015
O ×4 at 0.6015 0.4297 0.4093
O ×4 at 0.7908 0.3502 0.5119
O ×4 at 0.3930 0.4037 0.6068
O ×4 at 0.5296 0.3413 0.7968
Volume 460.8 Å³ per formula unit, formation energy -1.131 eV/atom